Crystal structures (computed, machine-learned potential, ±3 kJ/mol per atom)

HgC8N2Cl4
Space group P2_1/c (No. 14), 60 atoms in the conventional cell
Cell: a = 6.071 Å, b = 14.009 Å, c = 15.425 Å, β = 112.30 °
Hg ×4 at 0.2859 0.9208 0.2353
C ×4 at 0.3096 0.6964 0.3363
C ×4 at 0.0090 0.5472 0.0104
C ×4 at 0.1617 0.6206 0.1788
C ×4 at 0.0922 0.5840 0.1022
C ×4 at 0.8241 0.3469 0.4797
C ×4 at 0.7056 0.3557 0.3841
C ×4 at 0.1606 0.4052 0.6226
C ×4 at 0.6293 0.2922 0.4362
N ×4 at 0.2389 0.6610 0.2614
N ×4 at 0.0064 0.3753 0.5556
Cl ×4 at 0.8148 0.9311 0.1591
Cl ×4 at 0.4461 0.2074 0.4374
Cl ×4 at 0.3908 0.9806 0.3838
Cl ×4 at 0.9280 0.8693 0.4220
Volume 303.4 Å³ per formula unit, formation energy 902 kJ/mol

Hg2CNCl5
Space group P1 (No. 1), 18 atoms in the conventional cell
Cell: a = 6.013 Å, b = 8.652 Å, c = 9.404 Å, α = 84.15 °, β = 80.52 °, γ = 89.14 °
Hg ×1 at 0.0558 0.6414 0.7774
Hg ×1 at 0.9254 0.3851 0.1978
Hg ×1 at 0.5208 0.9015 0.8579
Hg ×1 at 0.4238 0.0990 0.2058
C ×1 at 0.3436 0.6799 0.4031
C ×1 at 0.8575 0.3840 0.5801
N ×1 at 0.2429 0.6617 0.5205
N ×1 at 0.8666 0.3792 0.4559
Cl ×1 at 0.0357 0.9115 0.7906
Cl ×1 at 0.9402 0.1170 0.1676
Cl ×1 at 0.5315 0.6406 0.8256
Cl ×1 at 0.4137 0.3548 0.2580
Cl ×1 at 0.8197 0.8381 0.4644
Cl ×1 at 0.5972 0.0034 0.5185
Cl ×1 at 0.0224 0.3678 0.7876
Cl ×1 at 0.9602 0.6443 0.1070
Cl ×1 at 0.5043 0.1596 0.8969
Cl ×1 at 0.4390 0.8310 0.1854
Volume 240.0 Å³ per formula unit, formation energy -50 kJ/mol

HgC4N6Cl2O4
Space group P2_1 (No. 4), 34 atoms in the conventional cell
Cell: a = 4.053 Å, b = 11.069 Å, c = 12.203 Å, β = 98.40 °
Hg ×2 at 0.4691 0.4875 0.2007
C ×2 at 0.5409 0.6300 0.4916
C ×2 at 0.6590 0.3515 0.9052
C ×2 at 0.9436 0.6597 0.7951
C ×2 at 0.8182 0.4388 0.6178
N ×2 at 0.7241 0.6471 0.5799
N ×2 at 0.7390 0.3809 0.8152
N ×2 at 0.9256 0.5569 0.6333
N ×2 at 0.9979 0.3194 0.7720
N ×2 at 0.0850 0.5899 0.7381
N ×2 at 0.0378 0.3513 0.6782
Cl ×2 at 0.8844 0.4047 0.3229
Cl ×2 at 0.0745 0.5731 0.0714
O ×2 at 0.3594 0.6348 0.4087
O ×2 at 0.5486 0.3364 0.9863
O ×2 at 0.8486 0.7267 0.8564
O ×2 at 0.5955 0.4103 0.5464
Volume 270.8 Å³ per formula unit, formation energy -87 kJ/mol

HgCN3SCl2
Space group P2_1/c (No. 14), 32 atoms in the conventional cell
Cell: a = 9.526 Å, b = 6.935 Å, c = 11.882 Å, β = 103.12 °
Hg ×4 at 0.3178 0.9721 0.7355
C ×4 at 0.2369 0.9763 0.0978
S ×4 at 0.3237 0.1512 0.0480
N ×4 at 0.1274 0.5497 0.9226
N ×4 at 0.2142 0.6335 0.8989
N ×4 at 0.1799 0.8495 0.1348
Cl ×4 at 0.1417 0.0986 0.8145
Cl ×4 at 0.5105 0.8742 0.6650
Volume 191.1 Å³ per formula unit, formation energy 45 kJ/mol

HgCN2SCl2
Space group P2_1 (No. 4), 14 atoms in the conventional cell
Cell: a = 8.982 Å, b = 3.931 Å, c = 9.521 Å, β = 98.23 °
Hg ×2 at 0.7787 0.6080 0.9849
C ×2 at 0.7769 0.3692 0.4722
S ×2 at 0.9358 0.3226 0.4039
N ×2 at 0.6668 0.4079 0.5225
N ×2 at 0.4292 0.4093 0.2653
Cl ×2 at 0.9020 0.2690 0.8424
Cl ×2 at 0.6602 0.9639 0.1226
Volume 166.3 Å³ per formula unit, formation energy 505 kJ/mol

HoC8N4Cl7
Space group P2_1 (No. 4), 40 atoms in the conventional cell
Cell: a = 7.917 Å, b = 13.110 Å, c = 8.628 Å, β = 98.58 °
Ho ×2 at 0.5333 0.5887 0.3612
C ×2 at 0.0287 0.3593 0.5413
C ×2 at 0.9322 0.6873 0.0233
C ×2 at 0.8151 0.4927 0.4525
C ×2 at 0.9896 0.4986 0.0112
C ×2 at 0.5395 0.1996 0.2075
C ×2 at 0.6297 0.7662 0.2235
C ×2 at 0.8138 0.1052 0.2940
C ×2 at 0.8612 0.8005 0.4051
N ×2 at 0.9147 0.4285 0.4914
N ×2 at 0.9583 0.5985 0.0172
N ×2 at 0.6769 0.1442 0.2645
N ×2 at 0.7322 0.7393 0.3427
Cl ×2 at 0.4342 0.4299 0.4760
Cl ×2 at 0.5541 0.5498 0.0822
Cl ×2 at 0.6293 0.6682 0.6922
Cl ×2 at 0.3957 0.3657 0.8918
Cl ×2 at 0.2876 0.7092 0.3516
Cl ×2 at 0.1166 0.4440 0.1643
Cl ×2 at 0.8666 0.4246 0.8793
Volume 442.8 Å³ per formula unit, formation energy 622 kJ/mol